# Crystal structures (computed, ±1.5 kcal/mol per atom)

PuPd3
Space group I4/mmm (No. 139), 8 atoms in the conventional cell
Cell: a = 4.097 Å, c = 8.233 Å
Pu ×2 at 0.5000 0.5000 0.5000; neighbours 12 Pd at 2.90 Å, 4 Pu at 4.10 Å
Pd ×4 at 0.0000 0.5000 0.2500; neighbours 8 Pd at 2.90 Å, 4 Pu at 2.90 Å
Pd ×2 at 0.5000 0.5000 0.0000; neighbours 4 Pu at 2.90 Å, 8 Pd at 2.90 Å
Volume 69.1 Å³ per formula unit, formation energy -61 kcal/mol
Same arrangement of atoms: TaPd3, LaGd3, AcPm3

LiTaWO6
Space group Cc (No. 9), 36 atoms in the conventional cell
Cell: a = 10.280 Å, b = 10.290 Å, c = 7.248 Å, β = 132.99 °
Li ×4 at 0.7711 0.8217 0.0734; neighbours 2 O at 1.90–1.93 Å
Ta ×4 at 0.5101 0.5093 0.0102; neighbours 6 O at 1.85–2.17 Å
W ×4 at 0.7793 0.7482 0.5357; neighbours 6 O at 1.75–2.23 Å
O ×4 at 0.8085 0.1348 0.8618; neighbours 1 Li at 1.90 Å, 1 W at 1.91 Å, 1 Ta at 2.02 Å
O ×4 at 0.8059 0.1296 0.2358; neighbours 1 W at 1.79 Å, 1 Ta at 2.17 Å
O ×4 at 0.4971 0.8129 0.2435; neighbours 2 W at 1.75–2.23 Å
O ×4 at 0.9720 0.9322 0.2141; neighbours 1 Li at 1.93 Å, 2 Ta at 1.94–1.99 Å
O ×4 at 0.6814 0.6306 0.2359; neighbours 1 Ta at 1.85 Å, 1 W at 2.05 Å
O ×4 at 0.6737 0.3757 0.0899; neighbours 1 W at 1.88 Å, 1 Ta at 1.93 Å
Volume 140.2 Å³ per formula unit, formation energy -525 kcal/mol

Mo5Ge3N9
Space group P1 (No. 1), 68 atoms in the conventional cell
Cell: a = 7.158 Å, b = 7.166 Å, c = 15.030 Å, α = 89.13 °, β = 88.59 °, γ = 83.58 °
Ge: neighbours 3 to 5 N at 1.81–2.21 Å, 0 to 4 Mo at 2.62–2.88 Å
Mo: neighbours 3 to 7 N at 1.86–2.77 Å, 1 to 5 Mo at 2.37–2.89 Å, 0 to 2 Ge at 2.62–2.88 Å
N: neighbours 0 to 2 Ge at 1.81–2.21 Å, 2 to 4 Mo at 1.86–2.77 Å
Volume 191.5 Å³ per formula unit, formation energy 93 kcal/mol